Relaxed crystal structure (computed, machine-learned potential, ±0.03 eV per atom)

K3RhCl6O
Space group Pbcn (No. 60), 88 atoms in the conventional cell
Cell: a = 12.313 Å, b = 14.909 Å, c = 12.111 Å
K ×8 at 0.1068 0.9230 0.8851; neighbours 10 Cl at 3.01–3.65 Å
K ×8 at 0.2544 0.6588 0.7489; neighbours 7 Cl at 2.94–3.40 Å, 1 O at 3.06 Å
K ×8 at 0.4661 0.8399 0.9517; neighbours 8 Cl at 3.14–3.43 Å, 1 O at 3.51 Å
Rh ×8 at 0.2141 0.8697 0.5652; neighbours 6 Cl at 2.32–2.37 Å
Cl ×8 at 0.3388 0.8612 0.7132; neighbours 1 Rh at 2.36 Å, 4 K at 3.14–3.65 Å
Cl ×8 at 0.0826 0.8723 0.4250; neighbours 1 Rh at 2.35 Å, 4 K at 2.97–3.36 Å
Cl ×8 at 0.2903 0.7397 0.4888; neighbours 1 Rh at 2.34 Å, 5 K at 3.01–3.43 Å
Cl ×8 at 0.1358 0.9976 0.6417; neighbours 1 Rh at 2.33 Å, 4 K at 3.05–3.35 Å
Cl ×8 at 0.0901 0.7829 0.6613; neighbours 1 Rh at 2.32 Å, 4 K at 2.94–3.43 Å
Cl ×8 at 0.3332 0.9608 0.4606; neighbours 1 Rh at 2.37 Å, 4 K at 3.24–3.41 Å
O ×8 at 0.0361 0.5638 0.7164; neighbours 1 O at 1.21 Å, 2 K at 3.06–3.51 Å
Volume 277.9 Å³ per formula unit, formation energy −17.00 eV per formula unit

Relaxed crystal structures (±1.2 kcal/mol per atom)

Rb2MoBr6
Space group Fm-3m (No. 225), 36 atoms in the conventional cell
Cell: a = 10.385 Å
Rb ×8 at 0.7500 0.7500 0.2500; neighbours 12 Br at 3.67 Å
Mo ×4 at 0.0000 0.5000 0.5000; neighbours 6 Br at 2.53 Å
Br ×24 at 0.7435 0.0000 0.5000; neighbours 1 Mo at 2.53 Å, 4 Rb at 3.67 Å
Volume 280.0 Å³ per formula unit, formation energy -264 kcal/mol
Same arrangement of atoms: Mg2RuH6, K2RuCl6, Li2PtH6, Cs2SnBr6

NiP2O7
Space group P-1 (No. 2), 20 atoms in the conventional cell
Cell: a = 4.756 Å, b = 6.424 Å, c = 8.061 Å, α = 71.31 °, β = 82.13 °, γ = 85.91 °
Ni ×2 at 0.7705 0.7729 0.2847; neighbours 5 O at 1.84–1.96 Å
P ×2 at 0.2875 0.4603 0.2995; neighbours 4 O at 1.49–1.63 Å
P ×2 at 0.7403 0.9292 0.7986; neighbours 4 O at 1.49–1.64 Å
O ×2 at 0.5904 0.5220 0.2974; neighbours 1 P at 1.52 Å, 1 Ni at 1.85 Å
O ×2 at 0.5701 0.0860 0.6676; neighbours 1 P at 1.49 Å, 1 Ni at 1.85 Å
O ×2 at 0.3548 0.0443 0.0051; neighbours 1 O at 1.46 Å, 1 P at 1.64 Å
O ×2 at 0.9448 0.0457 0.2308; neighbours 1 P at 1.50 Å, 1 Ni at 1.89 Å
O ×2 at 0.6722 0.6841 0.8361; neighbours 2 P at 1.55–1.63 Å
O ×2 at 0.1050 0.6559 0.2039; neighbours 1 P at 1.53 Å, 1 Ni at 1.84 Å
O ×2 at 0.1513 0.3116 0.4698; neighbours 1 P at 1.49 Å, 1 Ni at 1.96 Å
Volume 115.5 Å³ per formula unit, formation energy -421 kcal/mol

Li2MnO3
Space group P-1 (No. 2), 12 atoms in the conventional cell
Cell: a = 2.793 Å, b = 3.064 Å, c = 13.931 Å, α = 92.84 °, β = 90.20 °, γ = 117.03 °
Li ×1 at 0.5000 0.0000 0.5000; neighbours 6 O at 2.07–2.29 Å
Li ×2 at 0.8992 0.8100 0.1463; neighbours 5 O at 2.00–2.13 Å
Li ×1 at 0.5000 0.0000 0.0000; neighbours 6 O at 1.94–2.05 Å
Mn ×2 at 0.8110 0.6165 0.6724; neighbours 6 O at 1.91–2.30 Å, 2 Mn at 2.79 Å
O ×2 at 0.1674 0.3314 0.5925; neighbours 3 Mn at 1.92–2.30 Å, 3 Li at 2.07–2.29 Å
O ×2 at 0.5358 0.0793 0.2519; neighbours 3 Mn at 1.91–2.22 Å, 2 Li at 2.13 Å
O ×2 at 0.7990 0.5824 0.9269; neighbours 6 Li at 1.94–2.05 Å
Volume 53.0 Å³ per formula unit, formation energy -254 kcal/mol

LuFe2
Space group P6_3/mmc (No. 194), 12 atoms in the conventional cell
Cell: a = 5.098 Å, c = 8.304 Å
Lu ×4 at 0.3333 0.6667 0.4373; neighbours 12 Fe at 2.98 Å, 4 Lu at 3.11 Å
Fe ×2 at 0.0000 0.0000 0.5000; neighbours 6 Fe at 2.55 Å, 6 Lu at 2.99 Å
Fe ×6 at 0.8331 0.1669 0.2500; neighbours 6 Fe at 2.55 Å, 6 Lu at 2.98 Å
Volume 46.7 Å³ per formula unit, formation energy -7 kcal/mol
Same arrangement of atoms: WFe2, LuTc2, TiOs2, NdOs2

Sr3Ge2As4
Space group P2_1/c (No. 14), 36 atoms in the conventional cell
Cell: a = 7.596 Å, b = 18.455 Å, c = 7.434 Å, β = 111.85 °
Sr ×4 at 0.2177 0.6848 0.0121; neighbours 6 As at 3.09–3.27 Å, 1 Ge at 3.66 Å, 8 Sr at 4.27–4.68 Å
Sr ×4 at 0.7393 0.5589 0.9963; neighbours 6 As at 3.10–3.22 Å, 2 Ge at 3.66–3.81 Å, 9 Sr at 4.08–4.63 Å
Sr ×4 at 0.2557 0.5623 0.5118; neighbours 6 As at 3.11–3.29 Å, 2 Ge at 3.55–3.67 Å, 9 Sr at 4.08–4.68 Å
Ge ×4 at 0.7874 0.6290 0.4723; neighbours 3 As at 2.41–2.50 Å, 1 Ge at 2.45 Å, 3 Sr at 3.55–3.67 Å
Ge ×4 at 0.6862 0.7597 0.0849; neighbours 1 Ge at 2.45 Å, 3 As at 2.45–2.48 Å, 2 Sr at 3.66–3.81 Å
As ×4 at 0.9589 0.8141 0.7793; neighbours 2 Ge at 2.45–2.50 Å, 4 Sr at 3.17–3.27 Å
As ×4 at 0.9922 0.9393 0.2470; neighbours 1 Ge at 2.41 Å, 5 Sr at 3.09–3.13 Å
As ×4 at 0.5035 0.9316 0.7583; neighbours 1 Ge at 2.42 Å, 5 Sr at 3.10–3.15 Å
As ×4 at 0.4993 0.8021 0.2763; neighbours 2 Ge at 2.48 Å, 4 Sr at 3.16–3.29 Å
Volume 241.8 Å³ per formula unit, formation energy -192 kcal/mol

Na4Ga2SiP2O12
Space group Cc (No. 9), 252 atoms in the conventional cell
Cell: a = 15.174 Å, b = 8.755 Å, c = 21.137 Å, β = 90.03 °
Na: neighbours 6 to 8 O at 2.33–3.05 Å
Ga: neighbours 6 O at 1.85–2.15 Å
Si: neighbours 4 O at 1.61–1.63 Å
P: neighbours 4 O at 1.53 Å
O: neighbours 0 to 1 P at 1.53 Å, 1 Ga at 1.85–2.15 Å, 1 to 3 Na at 2.33–3.05 Å, 0 to 1 Si at 1.61–1.63 Å
Volume 234.0 Å³ per formula unit, formation energy -1233 kcal/mol